Crystal structure (computed, ±3 kJ/mol per atom)

NiErO3
Space group P2_1/c (No. 14), 20 atoms in the conventional cell
Cell: a = 5.129 Å, b = 5.509 Å, c = 8.956 Å, β = 124.76 °
Er ×4 at 0.7282 0.5770 0.2496; neighbours 9 O at 2.21–3.07 Å
Ni ×2 at 0.5000 0.5000 0.5000; neighbours 6 O at 1.98–2.04 Å
Ni ×2 at 0.0000 0.5000 0.0000; neighbours 6 O at 1.88–1.92 Å
O ×4 at 0.8641 0.9660 0.2572; neighbours 2 Ni at 1.88–1.98 Å, 3 Er at 2.21–3.07 Å
O ×4 at 0.6467 0.8129 0.4487; neighbours 2 Ni at 1.90–2.04 Å, 3 Er at 2.25–2.55 Å
O ×4 at 0.2357 0.7048 0.5549; neighbours 2 Ni at 1.92–2.03 Å, 3 Er at 2.27–2.57 Å
Volume 52.0 Å³ per formula unit, formation energy -1232 kJ/mol